Crystal structure (calculated, ±1.2 kcal/mol per atom)

Mg16TiAl12
Space group I-43m (No. 217), 58 atoms in the conventional cell
Cell: a = 10.416 Å
Mg ×8 at 0.6711 0.6711 0.6711; neighbours 6 Mg at 3.04–3.52 Å, 6 Al at 3.04 Å, 1 Ti at 3.09 Å
Mg ×24 at 0.4598 0.8571 0.8571; neighbours 5 Al at 2.88–3.15 Å, 8 Mg at 3.04–3.52 Å
Ti ×2 at 0.5000 0.5000 0.5000; neighbours 4 Mg at 3.09 Å, 12 Al at 3.15 Å
Al ×24 at 0.2255 0.5897 0.5897; neighbours 3 Al at 2.64–2.72 Å, 7 Mg at 2.88–3.15 Å, 1 Ti at 3.15 Å
Volume 565.1 Å³ per formula unit, formation energy -22 kcal/mol
Same arrangement of atoms: Mg16SmAl12, Mg16YAl12, SrMg16Al12, Mg16ThAl12


Crystal structures (±0.05 eV per atom)

### Mg6TiAl
Space group Amm2 (No. 38), 16 atoms in the conventional cell
Cell: a = 4.863 Å, b = 6.248 Å, c = 10.865 Å
Mg ×4 at 0.0000 0.2564 0.0847; neighbours 1 Al at 2.98 Å, 8 Mg at 3.03–3.20 Å, 2 Ti at 3.03 Å
Mg ×2 at 0.0000 0.0000 0.3310; neighbours 10 Mg at 3.01–3.15 Å, 2 Al at 3.13 Å
Mg ×4 at 0.5000 0.7466 0.4185; neighbours 8 Mg at 3.03–3.17 Å, 2 Ti at 3.05–3.21 Å, 2 Al at 3.07 Å
Mg ×2 at 0.5000 0.0000 0.1671; neighbours 10 Mg at 3.01–3.16 Å, 2 Ti at 3.13 Å
Ti ×2 at 0.5000 0.5000 0.1757; neighbours 2 Al at 2.89 Å, 10 Mg at 3.03–3.21 Å
Al ×2 at 0.0000 0.5000 0.3201; neighbours 2 Ti at 2.89 Å, 8 Mg at 2.98–3.13 Å
Volume 165.1 Å³ per formula unit, formation energy 0.45 eV per formula unit

---

### Mg16Al12Tl
Space group I-43m (No. 217), 58 atoms in the conventional cell
Cell: a = 10.529 Å
Mg ×8 at 0.1705 0.8295 0.8295; neighbours 3 Mg at 3.04 Å, 6 Al at 3.11 Å, 1 Tl at 3.11 Å
Mg ×24 at 0.9568 0.6426 0.6426; neighbours 5 Al at 2.87–3.14 Å, 7 Mg at 3.04–3.17 Å
Al ×24 at 0.2203 0.5923 0.5923; neighbours 3 Al at 2.75–2.79 Å, 7 Mg at 2.87–3.14 Å, 1 Tl at 3.25 Å
Tl ×2 at 0.0000 0.0000 0.0000; neighbours 4 Mg at 3.11 Å, 12 Al at 3.25 Å
Volume 583.5 Å³ per formula unit, formation energy -0.19 eV per formula unit
Same arrangement of atoms: Mg16Al12Bi, Mg16Al12Pb, Mg16Al12In, Mg16MnAl12

---

### Mg16TmAl12
Space group R3m (No. 160), 87 atoms in the conventional cell
Cell: a = 15.041 Å, c = 8.853 Å
Tm ×3 at 0.3333 0.6667 0.0380; neighbours 7 Mg at 3.08–3.55 Å, 9 Al at 3.19–3.22 Å
Mg ×3 at 0.3333 0.6667 0.6647; neighbours 3 Mg at 3.14 Å, 12 Al at 3.17–3.21 Å, 1 Tm at 3.30 Å
Mg ×9 at 0.1997 0.3994 0.1163; neighbours 5 Al at 2.83–3.19 Å, 7 Mg at 3.04–3.25 Å, 1 Tm at 3.55 Å
Mg ×9 at 0.1139 0.2279 0.8833; neighbours 7 Mg at 3.04–3.52 Å, 6 Al at 3.05–3.10 Å
Mg ×9 at 0.1099 0.2198 0.4985; neighbours 5 Al at 2.80–3.12 Å, 1 Tm at 3.08 Å, 7 Mg at 3.11–3.41 Å
Mg ×18 at 0.3277 0.3597 0.3611; neighbours 4 Al at 2.92–3.17 Å, 8 Mg at 3.04–3.52 Å
Al ×9 at 0.2724 0.5448 0.3545; neighbours 3 Al at 2.67–2.75 Å, 6 Mg at 2.83–3.17 Å, 1 Tm at 3.22 Å
Al ×9 at 0.5455 0.0909 0.2647; neighbours 3 Al at 2.67–2.76 Å, 8 Mg at 2.80–3.21 Å
Al ×18 at 0.1804 0.1822 0.1854; neighbours 3 Al at 2.69–2.77 Å, 7 Mg at 2.92–3.19 Å, 1 Tm at 3.19 Å
Volume 578.2 Å³ per formula unit, formation energy -2.12 eV per formula unit
Same arrangement of atoms: Mg16ZrAl12, Mg16UAl12, Mg16PaAl12, Mg16DyAl12

---

### Mg3V2Al18
Space group Fd-3m (No. 227), 184 atoms in the conventional cell, origin choice 2
Cell: a = 14.525 Å
Mg ×16 at 0.0000 0.7500 0.2500; neighbours 12 Al at 3.10 Å, 2 Mg at 3.14 Å
Mg ×8 at 0.8750 0.8750 0.3750; neighbours 4 Mg at 3.14 Å, 12 Al at 3.20 Å
Al ×48 at 0.8750 0.8750 0.7358; neighbours 2 V at 2.58 Å, 10 Al at 2.71–2.86 Å
Al ×96 at 0.6755 0.8088 0.3088; neighbours 8 Al at 2.71–2.94 Å, 1 V at 2.82 Å, 3 Mg at 3.10–3.20 Å
V ×16 at 0.5000 0.7500 0.2500; neighbours 12 Al at 2.58–2.82 Å
Volume 383.1 Å³ per formula unit, formation energy -3.57 eV per formula unit
Same arrangement of atoms: Mg3Mn2Al18, Mg3Mo2Al18, Mg3W2Al18, Mg3Ti2Al18

---

### Mg16VAl12
Space group I-43m (No. 217), 58 atoms in the conventional cell
Cell: a = 10.411 Å
Mg ×8 at 0.1688 0.1688 0.8312; neighbours 6 Al at 3.02 Å, 3 Mg at 3.04 Å, 1 V at 3.04 Å
Mg ×24 at 0.8568 0.4585 0.1432; neighbours 5 Al at 2.89–3.14 Å, 7 Mg at 3.04–3.12 Å
Al ×24 at 0.4103 0.2254 0.5897; neighbours 3 Al at 2.64–2.72 Å, 7 Mg at 2.89–3.14 Å, 1 V at 3.15 Å
V ×2 at 0.5000 0.5000 0.5000; neighbours 4 Mg at 3.04 Å, 12 Al at 3.15 Å
Volume 564.2 Å³ per formula unit, formation energy 0.13 eV per formula unit
Same arrangement of atoms: NaMg16Al12, Mg16CrAl12, Mg16Al12Pb, Mg16Al12In

---

### Mg6VAl
Space group Amm2 (No. 38), 16 atoms in the conventional cell
Cell: a = 4.963 Å, b = 6.022 Å, c = 10.818 Å
Mg ×4 at 0.0000 0.2509 0.4192; neighbours 8 Mg at 3.00–3.07 Å, 2 Al at 3.08–3.11 Å, 2 V at 3.08–3.11 Å
Mg ×4 at 0.5000 0.7442 0.0844; neighbours 8 Mg at 2.94–3.19 Å, 2 V at 3.03 Å, 2 Al at 3.06 Å
Mg ×2 at 0.5000 0.0000 0.3284; neighbours 10 Mg at 3.01–3.14 Å, 2 Al at 3.03 Å
Mg ×2 at 0.5000 0.5000 0.3263; neighbours 10 Mg at 3.00–3.19 Å, 2 V at 3.00 Å
Al ×2 at 0.0000 0.0000 0.1678; neighbours 2 V at 3.01 Å, 10 Mg at 3.03–3.11 Å
V ×2 at 0.0000 0.5000 0.1701; neighbours 10 Mg at 3.00–3.11 Å, 2 Al at 3.01 Å
Volume 161.7 Å³ per formula unit, formation energy 1.08 eV per formula unit

---

### Mg6WAl
Space group Amm2 (No. 38), 16 atoms in the conventional cell
Cell: a = 4.825 Å, b = 6.053 Å, c = 10.639 Å
Mg ×4 at 0.5000 0.2625 0.0846; neighbours 1 Al at 2.81 Å, 8 Mg at 2.88–3.18 Å, 2 W at 2.98 Å
Mg ×2 at 0.5000 0.0000 0.3299; neighbours 10 Mg at 2.96–3.07 Å, 2 Al at 3.03 Å
Mg ×4 at 0.0000 0.7473 0.4208; neighbours 8 Mg at 2.98–3.09 Å, 2 W at 2.98–3.14 Å, 2 Al at 3.07 Å
Mg ×2 at 0.0000 0.0000 0.1688; neighbours 10 Mg at 2.96–3.09 Å, 2 W at 3.03 Å
Al ×2 at 0.5000 0.5000 0.3118; neighbours 2 W at 2.80 Å, 8 Mg at 2.81–3.07 Å
W ×2 at 0.0000 0.5000 0.1788; neighbours 2 Al at 2.80 Å, 10 Mg at 2.98–3.14 Å
Volume 155.4 Å³ per formula unit, formation energy 2.01 eV per formula unit

---

### Mg14WAl
Space group P-6m2 (No. 187), 16 atoms in the conventional cell
Cell: a = 6.213 Å, c = 9.993 Å
Mg ×3 at 0.6677 0.8339 0.0000; neighbours 10 Mg at 3.07–3.14 Å, 2 Al at 3.11 Å
Mg ×3 at 0.6670 0.8335 0.5000; neighbours 10 Mg at 3.05–3.11 Å, 2 W at 3.11 Å
Mg ×6 at 0.8260 0.1740 0.2556; neighbours 10 Mg at 2.97–3.24 Å, 1 W at 2.98 Å, 1 Al at 3.08 Å
Mg ×2 at 0.3333 0.6667 0.2485; neighbours 12 Mg at 3.07–3.11 Å
Al ×1 at 0.6667 0.3333 0.0000; neighbours 12 Mg at 3.08–3.11 Å
W ×1 at 0.6667 0.3333 0.5000; neighbours 12 Mg at 2.98–3.11 Å
Volume 334.1 Å³ per formula unit, formation energy 2.38 eV per formula unit
Same arrangement of atoms: Mg14CoNi, BaMg14Cr, Mg14ZnSn, Mg14ZrW